# Relaxed crystal structures (calculated, ±1.2 kcal/mol per atom)

KNi4PrO12
Space group Pm (No. 6), 18 atoms in the conventional cell
Cell: a = 5.192 Å, b = 7.181 Å, c = 5.203 Å, β = 92.65 °
K ×1 at 0.9938 0.5000 0.0113; neighbours 12 O at 2.55–3.07 Å
Pr ×1 at 0.5137 0.0000 0.4929; neighbours 12 O at 2.25–2.96 Å
Ni ×2 at 0.9895 0.7439 0.5029; neighbours 6 O at 1.83–1.93 Å
Ni ×2 at 0.5029 0.2583 0.9888; neighbours 6 O at 1.83–1.95 Å
O ×2 at 0.2486 0.7711 0.2500; neighbours 2 Ni at 1.93 Å, 1 Pr at 2.46 Å, 1 K at 2.63 Å
O ×2 at 0.7763 0.8015 0.7746; neighbours 2 Ni at 1.88 Å, 1 Pr at 2.42 Å, 1 K at 2.71 Å
O ×2 at 0.6816 0.7023 0.3110; neighbours 2 Ni at 1.87–1.90 Å, 1 Pr at 2.51 Å, 1 K at 2.72 Å
O ×2 at 0.2658 0.8155 0.7303; neighbours 2 Ni at 1.86–1.89 Å, 1 Pr at 2.25 Å, 1 K at 3.07 Å
O ×1 at 0.0876 0.5000 0.5336; neighbours 2 Ni at 1.83 Å, 2 K at 2.55–2.74 Å
O ×1 at 0.9459 0.0000 0.4062; neighbours 2 Ni at 1.92 Å, 2 Pr at 2.31–2.96 Å
O ×1 at 0.4840 0.5000 0.8803; neighbours 2 Ni at 1.83 Å, 2 K at 2.67–2.70 Å
O ×1 at 0.5445 0.0000 0.0612; neighbours 2 Ni at 1.90 Å, 2 Pr at 2.26–2.95 Å
Volume 193.8 Å³ per formula unit, formation energy -327 kcal/mol

---

K2Ni2S3O12
Space group P2_13 (No. 198), 76 atoms in the conventional cell
Cell: a = 9.792 Å
K ×4 at 0.1846 0.6846 0.8154; neighbours 15 O at 2.84–3.27 Å
K ×4 at 0.4503 0.0497 0.9503; neighbours 12 O at 2.80–3.47 Å
Ni ×4 at 0.8356 0.8356 0.8356; neighbours 6 O at 2.02–2.05 Å
Ni ×4 at 0.0937 0.0937 0.0937; neighbours 6 O at 2.04–2.08 Å
S ×12 at 0.7822 0.1227 0.0203; neighbours 4 O at 1.46–1.48 Å
O ×12 at 0.7574 0.0955 0.1648; neighbours 1 S at 1.46 Å, 1 Ni at 2.02 Å, 1 K at 2.84 Å
O ×12 at 0.7564 0.9954 0.9443; neighbours 1 S at 1.47 Å, 1 Ni at 2.05 Å, 3 K at 3.02–3.20 Å
O ×12 at 0.5003 0.0759 0.6699; neighbours 1 S at 1.48 Å, 1 Ni at 2.04 Å, 2 K at 2.80–3.27 Å
O ×12 at 0.8108 0.7743 0.4643; neighbours 1 S at 1.47 Å, 1 Ni at 2.08 Å, 3 K at 2.91–3.47 Å
Volume 234.7 Å³ per formula unit, formation energy -776 kcal/mol

---

K2NiP2
Space group Cmcm (No. 63), 20 atoms in the conventional cell
Cell: a = 6.325 Å, b = 13.688 Å, c = 5.531 Å
K ×4 at 0.0000 0.4155 0.2500; neighbours 6 P at 3.30–3.47 Å, 6 K at 3.61–3.92 Å, 4 Ni at 3.64 Å
K ×4 at 0.5000 0.2873 0.2500; neighbours 2 Ni at 3.22 Å, 6 P at 3.27–3.33 Å, 8 K at 3.62–4.32 Å
Ni ×4 at 0.0000 0.0000 0.5000; neighbours 4 P at 2.25 Å, 2 Ni at 2.77 Å, 6 K at 3.22–3.64 Å
P ×8 at 0.1723 0.1026 0.2500; neighbours 1 P at 2.18 Å, 2 Ni at 2.25 Å, 6 K at 3.27–3.47 Å
Volume 119.7 Å³ per formula unit, formation energy -61 kcal/mol

---

KNi2S2
Space group I4/mmm (No. 139), 10 atoms in the conventional cell
Cell: a = 3.729 Å, c = 12.952 Å
K ×2 at 0.0000 0.0000 0.0000; neighbours 8 S at 3.25 Å
Ni ×4 at 0.5000 0.0000 0.7500; neighbours 4 S at 2.29 Å
S ×4 at 0.5000 0.5000 0.8527; neighbours 4 Ni at 2.29 Å, 4 K at 3.25 Å
Volume 90.0 Å³ per formula unit, formation energy -84 kcal/mol

---

K2Ni3S4
Space group Fddd (No. 70), 72 atoms in the conventional cell, origin choice 2
Cell: a = 5.705 Å, b = 10.017 Å, c = 25.710 Å
K ×16 at 0.8750 0.8750 0.7949; neighbours 8 S at 3.33–3.40 Å
Ni ×16 at 0.6250 0.6250 0.3756; neighbours 4 S at 2.20–2.22 Å
Ni ×8 at 0.8750 0.8750 0.3750; neighbours 4 S at 2.21 Å
S ×32 at 0.8797 0.5407 0.8182; neighbours 3 Ni at 2.20–2.22 Å, 4 K at 3.33–3.40 Å
Volume 183.7 Å³ per formula unit, formation energy -180 kcal/mol

---

KNpO3
Space group Pm-3m (No. 221), 5 atoms in the conventional cell
Cell: a = 4.258 Å
K ×1 at 0.5000 0.5000 0.5000; neighbours 12 O at 3.01 Å
Np ×1 at 0.0000 0.0000 0.0000; neighbours 6 O at 2.13 Å
O ×3 at 0.0000 0.0000 0.5000; neighbours 2 Np at 2.13 Å, 4 K at 3.01 Å
Volume 77.2 Å³ per formula unit, formation energy -341 kcal/mol

---

K3Np3Si2O13
Space group P3 (No. 143), 21 atoms in the conventional cell
Cell: a = 9.475 Å, c = 4.060 Å
K ×3 at 0.6711 0.1111 0.5023; neighbours 8 O at 2.63–3.04 Å
Np ×3 at 0.2687 0.9126 0.0001; neighbours 7 O at 1.84–2.69 Å
Si ×1 at 0.0000 0.0000 0.5018; neighbours 3 O at 1.57 Å
Si ×1 at 0.3333 0.6667 0.4315; neighbours 4 O at 1.64 Å
O ×3 at 0.4678 0.1056 0.0003; neighbours 1 Np at 1.86 Å, 4 K at 2.78–3.04 Å
O ×3 at 0.0551 0.7460 0.0020; neighbours 1 Np at 1.84 Å, 2 K at 2.63 Å
O ×3 at 0.1727 0.0145 0.5019; neighbours 1 Si at 1.57 Å, 2 Np at 2.59 Å, 1 K at 2.78 Å
O ×3 at 0.1620 0.4989 0.5069; neighbours 1 Si at 1.64 Å, 2 Np at 2.32–2.37 Å, 1 K at 2.92 Å
O ×1 at 0.3333 0.6667 0.0264; neighbours 1 Si at 1.65 Å, 3 Np at 2.69 Å
Volume 315.7 Å³ per formula unit, formation energy -1424 kcal/mol

---

KO2
Space group C2/c (No. 15), 12 atoms in the conventional cell
Cell: a = 9.392 Å, b = 4.207 Å, c = 7.459 Å, β = 127.56 °
K ×4 at 0.2500 0.2500 0.5000; neighbours 8 O at 2.66–3.36 Å
O ×8 at 0.4503 0.8682 0.4517; neighbours 1 O at 1.34 Å, 4 K at 2.66–3.36 Å
Volume 58.4 Å³ per formula unit, formation energy -63 kcal/mol

---

# Relaxed crystal structures (±3 kJ/mol per atom)

KO3
Space group Imm2 (No. 44), 8 atoms in the conventional cell
Cell: a = 4.142 Å, b = 5.665 Å, c = 6.175 Å
K ×2 at 0.5000 0.0000 0.0066
O ×4 at 0.0000 0.3016 0.9167
O ×2 at 0.5000 0.0000 0.5358
Volume 72.5 Å³ per formula unit, formation energy -256 kJ/mol

K2O2
Space group P-62m (No. 189), 12 atoms in the conventional cell
Cell: a = 6.981 Å, c = 5.025 Å
K ×3 at 0.0000 0.7060 0.5000
K ×3 at 0.0000 0.3683 0.0000
O ×4 at 0.6667 0.3333 0.3461
O ×2 at 0.0000 0.0000 0.8483
Volume 70.7 Å³ per formula unit, formation energy -475 kJ/mol